# Relaxed crystal structure (computed, machine-learned potential, ±5 kJ/mol per atom)

LiC12
Space group P6/mmm (No. 191), 13 atoms in the conventional cell
Cell: a = 4.277 Å, c = 7.035 Å
Li ×1 at 0.0000 0.0000 0.0000
C ×12 at 0.6669 0.6669 0.7336
Volume 111.4 Å³ per formula unit, formation energy -19 kJ/mol